## Crystal structures (calculated, ±3 kJ/mol per atom)

Na6Y3TaSi2P4O24
Space group P1 (No. 1), 40 atoms in the conventional cell
Cell: a = 9.072 Å, b = 9.087 Å, c = 9.091 Å, α = 60.34 °, β = 60.73 °, γ = 60.38 °
Na ×1 at 0.9989 0.4840 0.0010; neighbours 6 O at 2.40–2.66 Å
Na ×1 at 0.4936 0.9543 0.4750; neighbours 7 O at 2.43–2.98 Å
Na ×1 at 0.4204 0.2586 0.7082; neighbours 7 O at 2.29–2.93 Å
Na ×1 at 0.6349 0.7667 0.1991; neighbours 6 O at 2.37–2.61 Å
Na ×1 at 0.8710 0.1120 0.2722; neighbours 7 O at 2.38–2.84 Å
Na ×1 at 0.0885 0.8892 0.7672; neighbours 8 O at 2.36–2.85 Å
Y ×1 at 0.1429 0.6570 0.5539; neighbours 6 O at 2.14–2.32 Å
Y ×1 at 0.8440 0.3610 0.4552; neighbours 7 O at 2.23–3.10 Å
Y ×1 at 0.6536 0.1644 0.0400; neighbours 6 O at 2.14–2.33 Å
Ta ×1 at 0.3444 0.8465 0.9625; neighbours 6 O at 1.88–2.07 Å
Si ×1 at 0.7451 0.9486 0.7578; neighbours 4 O at 1.59–1.68 Å
Si ×1 at 0.2340 0.0467 0.2696; neighbours 4 O at 1.60–1.72 Å
P ×1 at 0.0548 0.2385 0.7812; neighbours 4 O at 1.52–1.58 Å
P ×1 at 0.9614 0.7477 0.2290; neighbours 4 O at 1.51–1.56 Å
P ×1 at 0.4655 0.5784 0.7166; neighbours 4 O at 1.53–1.56 Å
P ×1 at 0.5400 0.4497 0.2601; neighbours 4 O at 1.51–1.58 Å
O ×1 at 0.2837 0.5761 0.7513; neighbours 1 P at 1.53 Å, 1 Y at 2.32 Å, 3 Na at 2.54–2.67 Å
O ×1 at 0.5421 0.9309 0.8366; neighbours 1 Si at 1.68 Å, 1 Ta at 1.90 Å, 1 Na at 2.45 Å
O ×1 at 0.7161 0.4592 0.2311; neighbours 1 P at 1.53 Å, 1 Y at 2.40 Å, 3 Na at 2.41–2.65 Å
O ×1 at 0.4266 0.0630 0.2032; neighbours 1 Si at 1.60 Å, 1 Y at 2.20 Å, 2 Na at 2.41–2.43 Å
O ×1 at 0.9953 0.2699 0.6346; neighbours 1 P at 1.53 Å, 1 Y at 2.23 Å, 1 Na at 2.85 Å
O ×1 at 0.9119 0.2044 0.9627; neighbours 1 P at 1.52 Å, 1 Y at 2.26 Å, 1 Na at 2.39 Å
O ×1 at 0.0252 0.6839 0.3823; neighbours 1 P at 1.51 Å, 1 Y at 2.15 Å
O ×1 at 0.1141 0.7979 0.0510; neighbours 1 P at 1.56 Å, 1 Ta at 2.03 Å, 1 Na at 2.38 Å
O ×1 at 0.8923 0.7620 0.7360; neighbours 1 Si at 1.59 Å, 1 Y at 2.14 Å, 2 Na at 2.64–2.73 Å
O ×1 at 0.4296 0.7326 0.7731; neighbours 1 P at 1.56 Å, 1 Ta at 2.07 Å, 2 Na at 2.44–2.71 Å
O ×1 at 0.0649 0.2285 0.2552; neighbours 1 Si at 1.61 Å, 1 Y at 2.23 Å, 2 Na at 2.38–2.40 Å
O ×1 at 0.5683 0.2735 0.2539; neighbours 1 P at 1.52 Å, 1 Y at 2.25 Å, 2 Na at 2.44–2.78 Å
O ×1 at 0.7426 0.1290 0.5817; neighbours 1 Si at 1.63 Å, 1 Y at 2.26 Å, 2 Na at 2.43–2.52 Å
O ×1 at 0.5670 0.3941 0.8226; neighbours 1 P at 1.53 Å, 2 Y at 2.17–3.10 Å, 1 Na at 2.93 Å
O ×1 at 0.1983 0.9020 0.4673; neighbours 1 Si at 1.61 Å, 1 Y at 2.19 Å, 2 Na at 2.36–2.98 Å
O ×1 at 0.4654 0.6113 0.1061; neighbours 1 P at 1.58 Å, 1 Ta at 1.95 Å
O ×1 at 0.7667 0.9726 0.9092; neighbours 1 Si at 1.61 Å, 1 Y at 2.14 Å, 2 Na at 2.42–2.48 Å
O ×1 at 0.5862 0.6133 0.5209; neighbours 1 P at 1.53 Å, 1 Y at 2.40 Å, 2 Na at 2.45–2.64 Å
O ×1 at 0.2484 0.9535 0.1367; neighbours 1 Si at 1.72 Å, 1 Ta at 1.88 Å, 1 Na at 2.84 Å
O ×1 at 0.4054 0.4737 0.4361; neighbours 1 P at 1.51 Å, 1 Y at 2.22 Å, 1 Na at 2.29 Å
O ×1 at 0.1135 0.3848 0.7497; neighbours 1 P at 1.52 Å, 1 Y at 2.28 Å, 2 Na at 2.34–2.43 Å
O ×1 at 0.2279 0.0653 0.7817; neighbours 1 P at 1.58 Å, 1 Ta at 2.04 Å, 3 Na at 2.56–2.90 Å
O ×1 at 0.9248 0.6027 0.2265; neighbours 1 P at 1.52 Å, 1 Y at 2.29 Å, 2 Na at 2.37–2.44 Å
O ×1 at 0.7908 0.9126 0.2422; neighbours 1 P at 1.54 Å, 1 Y at 2.33 Å, 3 Na at 2.42–2.61 Å
Volume 535.7 Å³ per formula unit, formation energy -11565 kJ/mol

Li9Nd6Sb3TeO24
Space group P1 (No. 1), 86 atoms in the conventional cell
Cell: a = 10.849 Å, b = 10.875 Å, c = 10.900 Å, α = 109.08 °, β = 109.56 °, γ = 109.30 °
Li: neighbours 4 to 6 O at 1.79–2.47 Å
Nd: neighbours 8 O at 2.30–2.79 Å
Sb: neighbours 6 O at 1.95–2.04 Å
Te: neighbours 6 O at 1.91–1.95 Å
O: neighbours 1 to 3 Li at 1.79–2.47 Å, 0 to 1 Sb at 1.95–2.04 Å, 2 Nd at 2.30–2.79 Å, 0 to 1 Te at 1.91–1.95 Å
Volume 497.8 Å³ per formula unit, formation energy -11032 kJ/mol

V2OF5
Space group Pc (No. 7), 32 atoms in the conventional cell
Cell: a = 4.583 Å, b = 4.894 Å, c = 17.601 Å, β = 104.13 °
V ×2 at 0.7326 0.4692 0.7092; neighbours 1 O at 1.62 Å, 5 F at 1.91–2.09 Å
V ×2 at 0.2888 0.0048 0.2894; neighbours 4 F at 1.90–1.93 Å, 2 O at 2.01–2.04 Å
V ×2 at 0.9123 0.0422 0.4442; neighbours 1 O at 1.62 Å, 5 F at 1.91–2.10 Å
V ×2 at 0.0584 0.5342 0.5488; neighbours 6 F at 1.86–1.97 Å
O ×2 at 0.9504 0.2045 0.7152; neighbours 2 V at 1.62–2.04 Å
O ×2 at 0.6254 0.1432 0.3765; neighbours 2 V at 1.62–2.01 Å
F ×2 at 0.1850 0.6557 0.9639; neighbours 2 V at 1.91–1.96 Å
F ×2 at 0.8721 0.6618 0.6288; neighbours 2 V at 1.92 Å
F ×2 at 0.1190 0.1274 0.8717; neighbours 2 V at 1.92–1.95 Å
F ×2 at 0.0272 0.6831 0.7856; neighbours 2 V at 1.93–1.96 Å
F ×2 at 0.2518 0.1496 0.0294; neighbours 2 V at 1.86–2.10 Å
F ×2 at 0.5276 0.6849 0.2860; neighbours 2 V at 1.92–1.97 Å
F ×2 at 0.7437 0.7002 0.4660; neighbours 2 V at 1.92–1.96 Å
F ×2 at 0.8241 0.2004 0.5367; neighbours 2 V at 1.93 Å
F ×2 at 0.4663 0.1911 0.2174; neighbours 2 V at 1.90–2.09 Å
F ×2 at 0.3866 0.6287 0.1293; neighbours 2 V at 1.91–1.97 Å
Volume 95.7 Å³ per formula unit, formation energy -2286 kJ/mol